## Crystal structure (computed, machine-learned potential, ±3 kJ/mol per atom)

C2NSOF
Space group Pca2_1 (No. 29), 48 atoms in the conventional cell
Cell: a = 14.597 Å, b = 3.787 Å, c = 13.681 Å
C ×4 at 0.8310 0.7977 0.0154; neighbours 1 N at 1.23 Å, 1 S at 1.54 Å
C ×4 at 0.6711 0.7608 0.0024; neighbours 1 O at 1.19 Å, 1 F at 1.33 Å, 1 N at 1.37 Å
C ×4 at 0.8902 0.3140 0.2468; neighbours 1 N at 1.23 Å, 1 S at 1.54 Å
C ×4 at 0.7302 0.2629 0.2569; neighbours 1 O at 1.19 Å, 1 F at 1.33 Å, 1 N at 1.37 Å
S ×4 at 0.9294 0.9306 0.9976; neighbours 1 C at 1.54 Å
S ×4 at 0.9879 0.4512 0.2665; neighbours 1 C at 1.54 Å
N ×4 at 0.7563 0.6702 0.0361; neighbours 2 C at 1.23–1.37 Å
N ×4 at 0.8164 0.1828 0.2242; neighbours 2 C at 1.23–1.37 Å
O ×4 at 0.6503 0.9599 0.9391; neighbours 1 C at 1.19 Å
O ×4 at 0.7071 0.4578 0.3203; neighbours 1 C at 1.19 Å
F ×4 at 0.6080 0.5869 0.0535; neighbours 1 C at 1.33 Å
F ×4 at 0.6689 0.0829 0.2048; neighbours 1 C at 1.33 Å
Volume 94.5 Å³ per formula unit, formation energy -270 kJ/mol